Relaxed crystal structure (computed, ±3 kJ/mol per atom)

### BaGeO3
Space group P1 (No. 1), 30 atoms in the conventional cell
Cell: a = 8.296 Å, b = 8.936 Å, c = 9.027 Å, α = 69.88 °, β = 75.81 °, γ = 69.37 °
Ba ×1 at 0.0338 0.8309 0.7219
Ba ×1 at 0.4938 0.5658 0.9834
Ba ×1 at 0.6291 0.2532 0.3709
Ba ×1 at 0.5678 0.0492 0.0068
Ba ×1 at 0.1887 0.2424 0.2868
Ba ×1 at 0.6886 0.7228 0.4055
Ge ×1 at 0.9583 0.2469 0.9649
Ge ×1 at 0.0560 0.7188 0.1340
Ge ×1 at 0.6149 0.8770 0.6970
Ge ×1 at 0.0809 0.5451 0.5265
Ge ×1 at 0.3336 0.7548 0.2958
Ge ×1 at 0.2535 0.1777 0.6806
O ×1 at 0.5207 0.5888 0.2824
O ×1 at 0.4802 0.2722 0.1611
O ×1 at 0.8000 0.3597 0.8264
O ×1 at 0.4715 0.0817 0.7103
O ×1 at 0.0420 0.5623 0.3229
O ×1 at 0.7610 0.9291 0.5266
O ×1 at 0.9192 0.2663 0.1493
O ×1 at 0.2760 0.3593 0.5278
O ×1 at 0.8552 0.8644 0.1287
O ×1 at 0.1435 0.0913 0.6138
O ×1 at 0.8411 0.1626 0.8879
O ×1 at 0.7085 0.7996 0.8694
O ×1 at 0.3919 0.9278 0.2804
O ×1 at 0.1712 0.2182 0.8711
O ×1 at 0.1480 0.6237 0.9840
O ×1 at 0.5033 0.7532 0.6818
O ×1 at 0.1916 0.7059 0.4734
O ×1 at 0.2240 0.8032 0.1323
Volume 97.0 Å³ per formula unit, formation energy -1116 kJ/mol